Crystal structures (calculated, ±1.2 kcal/mol per atom)

EuPdSb
Space group Pnma (No. 62), 12 atoms in the conventional cell
Cell: a = 7.569 Å, b = 4.680 Å, c = 7.869 Å
Eu ×4 at 0.0077 0.2500 0.6980; neighbours 6 Pd at 3.21–3.51 Å, 6 Sb at 3.24–3.40 Å, 6 Eu at 3.87–4.68 Å
Sb ×4 at 0.6915 0.2500 0.4077; neighbours 4 Pd at 2.71–2.85 Å, 6 Eu at 3.24–3.40 Å
Pd ×4 at 0.3156 0.2500 0.4184; neighbours 4 Sb at 2.71–2.85 Å, 6 Eu at 3.21–3.51 Å
Volume 69.7 Å³ per formula unit, formation energy −74 kcal/mol

---

EuPd2Si2
Space group I4/mmm (No. 139), 10 atoms in the conventional cell
Cell: a = 4.207 Å, c = 9.890 Å
Eu ×2 at 0.0000 0.0000 0.0000; neighbours 10 Si at 3.21–3.74 Å, 8 Pd at 3.25 Å, 4 Eu at 4.21 Å
Si ×4 at 0.0000 0.0000 0.6215; neighbours 1 Si at 2.40 Å, 4 Pd at 2.46 Å, 5 Eu at 3.21–3.74 Å
Pd ×4 at 0.0000 0.5000 0.7500; neighbours 4 Si at 2.46 Å, 4 Pd at 2.97 Å, 4 Eu at 3.25 Å
Volume 87.5 Å³ per formula unit, formation energy −93 kcal/mol

---

Eu2PdSi3
Space group P6/mmm (No. 191), 12 atoms in the conventional cell
Cell: a = 8.280 Å, c = 4.314 Å
Eu ×3 at 0.5000 0.5000 0.0000; neighbours 4 Pd at 3.22 Å, 8 Si at 3.23 Å, 8 Eu at 4.14–4.31 Å
Eu ×1 at 0.0000 0.0000 0.0000; neighbours 12 Si at 3.19 Å, 8 Eu at 4.14–4.31 Å
Si ×6 at 0.8358 0.6715 0.5000; neighbours 2 Si at 2.36 Å, 1 Pd at 2.43 Å, 6 Eu at 3.19–3.23 Å
Pd ×2 at 0.3333 0.6667 0.5000; neighbours 3 Si at 2.43 Å, 6 Eu at 3.22 Å
Volume 128.1 Å³ per formula unit, formation energy −101 kcal/mol

---

EuPdSi
Space group P2_13 (No. 198), 12 atoms in the conventional cell
Cell: a = 6.427 Å
Eu ×4 at 0.8734 0.3734 0.1266; neighbours 7 Pd at 3.17–3.73 Å, 7 Si at 3.25–3.72 Å, 6 Eu at 3.94 Å
Si ×4 at 0.1649 0.6649 0.8351; neighbours 3 Pd at 2.32 Å, 7 Eu at 3.25–3.72 Å
Pd ×4 at 0.5886 0.0886 0.4114; neighbours 3 Si at 2.32 Å, 7 Eu at 3.17–3.73 Å
Volume 66.4 Å³ per formula unit, formation energy −54 kcal/mol

---

EuPd2Sn2
Space group P4/nmm (No. 129), 10 atoms in the conventional cell, origin choice 2
Cell: a = 4.585 Å, c = 10.532 Å
Eu ×2 at 0.2500 0.2500 0.2456; neighbours 9 Pd at 3.46–4.06 Å, 9 Sn at 3.49–3.87 Å, 4 Eu at 4.58 Å
Sn ×2 at 0.2500 0.7500 0.5000; neighbours 4 Pd at 2.67 Å, 4 Sn at 3.24 Å, 4 Eu at 3.53 Å
Sn ×2 at 0.2500 0.2500 0.8778; neighbours 5 Pd at 2.60–2.63 Å, 5 Eu at 3.49–3.87 Å
Pd ×2 at 0.2500 0.2500 0.6306; neighbours 5 Sn at 2.60–2.67 Å, 5 Eu at 3.49–4.06 Å
Pd ×2 at 0.2500 0.7500 0.0000; neighbours 4 Sn at 2.63 Å, 4 Pd at 3.24 Å, 4 Eu at 3.46 Å
Volume 110.7 Å³ per formula unit, formation energy −94 kcal/mol

---

Eu3Pd2Sn2
Space group Pbcm (No. 57), 28 atoms in the conventional cell
Cell: a = 6.020 Å, b = 8.656 Å, c = 14.013 Å
Eu ×8 at 0.6469 0.8927 0.0982; neighbours 4 Pd at 3.05–3.42 Å, 5 Sn at 3.32–3.61 Å, 8 Eu at 3.70–4.68 Å
Eu ×4 at 0.1493 0.7472 0.2500; neighbours 5 Sn at 3.24–3.50 Å, 4 Pd at 3.33–3.36 Å, 8 Eu at 3.88–4.69 Å
Sn ×4 at 0.1465 0.7500 0.0000; neighbours 4 Pd at 2.75 Å, 8 Eu at 3.50–3.61 Å
Sn ×4 at 0.6564 0.5981 0.2500; neighbours 2 Pd at 2.70 Å, 7 Eu at 3.24–3.32 Å
Pd ×8 at 0.8834 0.5334 0.0887; neighbours 3 Sn at 2.70–2.76 Å, 1 Pd at 2.91 Å, 6 Eu at 3.05–3.42 Å
Volume 182.6 Å³ per formula unit, formation energy −139 kcal/mol